Relaxed crystal structures (computed, ±0.03 eV per atom)

### Cu6Y4O15
Space group P2_1 (No. 4), 100 atoms in the conventional cell
Cell: a = 9.237 Å, b = 12.278 Å, c = 10.513 Å, β = 90.63 °
Y ×2 at 0.7510 0.1665 0.0373
Y ×2 at 0.1755 0.1344 0.0475
Y ×2 at 0.8066 0.1499 0.5414
Y ×2 at 0.1924 0.1412 0.5360
Y ×2 at 0.4938 0.5442 0.2054
Y ×2 at 0.1000 0.5100 0.2048
Y ×2 at 0.5333 0.5386 0.7133
Y ×2 at 0.1493 0.5035 0.7134
Cu ×2 at 0.6033 0.2994 0.2614
Cu ×2 at 0.2764 0.2935 0.2739
Cu ×2 at 0.9351 0.2745 0.2605
Cu ×2 at 0.6953 0.2916 0.7647
Cu ×2 at 0.3617 0.2952 0.7632
Cu ×2 at 0.0235 0.2698 0.7625
Cu ×2 at 0.6895 0.3841 0.4879
Cu ×2 at 0.3588 0.3961 0.4952
Cu ×2 at 0.0191 0.3773 0.4843
Cu ×2 at 0.6069 0.4012 0.9815
Cu ×2 at 0.2777 0.3832 0.9899
Cu ×2 at 0.9435 0.3657 0.9860
O ×2 at 0.9763 0.0218 0.4665
O ×2 at 0.6667 0.0291 0.4283
O ×2 at 0.3208 0.0176 0.4470
O ×2 at 0.0408 0.0043 0.9616
O ×2 at 0.7123 0.0158 0.9320
O ×2 at 0.3763 0.0425 0.9726
O ×2 at 0.6982 0.2552 0.4026
O ×2 at 0.3536 0.2582 0.4276
O ×2 at 0.0086 0.2364 0.4210
O ×2 at 0.6001 0.2611 0.9119
O ×2 at 0.2656 0.2536 0.9066
O ×2 at 0.9489 0.2226 0.9175
O ×2 at 0.8362 0.3277 0.1223
O ×2 at 0.5074 0.3648 0.1272
O ×2 at 0.1723 0.3273 0.1253
O ×2 at 0.7964 0.3241 0.6196
O ×2 at 0.4669 0.3541 0.6340
O ×2 at 0.1239 0.3290 0.6264
O ×2 at 0.5908 0.4281 0.3466
O ×2 at 0.2713 0.4350 0.3402
O ×2 at 0.9411 0.4115 0.3305
O ×2 at 0.6925 0.4312 0.8294
O ×2 at 0.3479 0.4344 0.8356
O ×2 at 0.0277 0.4010 0.8401
O ×2 at 0.9929 0.6405 0.3193
O ×2 at 0.6460 0.6599 0.3031
O ×2 at 0.2965 0.6450 0.2716
O ×2 at 0.0546 0.6410 0.8197
O ×2 at 0.7125 0.6536 0.7713
O ×2 at 0.3808 0.6597 0.7990
Volume 298.1 Å³ per formula unit, formation energy -47.72 eV per formula unit

---

### NiAl2O4
Space group Imma (No. 74), 28 atoms in the conventional cell
Cell: a = 5.605 Å, b = 5.711 Å, c = 8.031 Å
Al ×4 at 0.5000 0.2500 0.1328
Al ×4 at 0.0000 0.0000 0.0000
Ni ×4 at 0.7500 0.2500 0.7500
O ×8 at 0.5000 0.4976 0.2660
O ×8 at 0.2347 0.2500 0.0038
Volume 64.3 Å³ per formula unit, formation energy -19.95 eV per formula unit